# Relaxed crystal structures (computed, ±5 kJ/mol per atom)

### ErRu3C
Space group Pm-3m (No. 221), 5 atoms in the conventional cell
Cell: a = 4.113 Å
Er ×1 at 0.0000 0.0000 0.0000; neighbours 12 Ru at 2.91 Å, 6 Er at 4.11 Å
Ru ×3 at 0.0000 0.5000 0.5000; neighbours 2 C at 2.06 Å, 8 Ru at 2.91 Å, 4 Er at 2.91 Å
C ×1 at 0.5000 0.5000 0.5000; neighbours 6 Ru at 2.06 Å
Volume 69.6 Å³ per formula unit, formation energy -110 kJ/mol

### Er5Si3C
Space group Cm (No. 8), 324 atoms in the conventional cell
Cell: a = 24.749 Å, b = 14.390 Å, c = 19.089 Å, β = 90.08 °
Er: neighbours 0 to 3 C at 2.22–2.87 Å, 4 to 6 Si at 2.82–3.74 Å, 9 to 11 Er at 3.16–4.72 Å
Si: neighbours 0 to 1 Si at 2.61 Å, 8 to 9 Er at 2.82–3.74 Å, 0 to 1 C at 1.81–1.93 Å
C: neighbours 0 to 2 Si at 1.81–1.93 Å, 4 to 6 Er at 2.22–2.87 Å, 0 to 1 C at 1.30 Å
Volume 188.8 Å³ per formula unit, formation energy -625 kJ/mol

### Er15Si9C
Space group P6_3mc (No. 186), 50 atoms in the conventional cell
Cell: a = 14.316 Å, c = 6.284 Å
Er ×12 at 0.3256 0.3410 0.9961; neighbours 6 Si at 2.93–3.03 Å, 9 Er at 3.16–4.44 Å
Er ×6 at 0.4126 0.8252 0.7232; neighbours 1 C at 2.42 Å, 5 Si at 2.91–3.61 Å, 10 Er at 3.40–3.99 Å
Er ×6 at 0.2543 0.5086 0.2753; neighbours 1 C at 2.41 Å, 4 Si at 2.89–3.08 Å, 10 Er at 3.39–3.99 Å
Er ×6 at 0.0805 0.1610 0.7369; neighbours 5 Si at 2.87–3.59 Å, 10 Er at 3.46–3.72 Å
Si ×6 at 0.1323 0.2646 0.2702; neighbours 9 Er at 2.87–3.59 Å
Si ×6 at 0.4670 0.9340 0.2562; neighbours 9 Er at 2.89–3.61 Å
Si ×6 at 0.1987 0.3975 0.7134; neighbours 8 Er at 2.91–3.08 Å
C ×2 at 0.3333 0.6667 0.4990; neighbours 6 Er at 2.41 Å
Volume 557.7 Å³ per formula unit, formation energy -1895 kJ/mol

### Er5Si3C
Space group P6_3/mcm (No. 193), 18 atoms in the conventional cell
Cell: a = 8.293 Å, c = 6.284 Å
Er ×4 at 0.6667 0.3333 0.0000; neighbours 6 Si at 2.96 Å, 8 Er at 3.14–3.67 Å
Er ×6 at 0.7758 0.7758 0.7500; neighbours 2 C at 2.43 Å, 5 Si at 2.95–3.50 Å, 10 Er at 3.22–3.67 Å
Si ×6 at 0.4097 0.4097 0.7500; neighbours 9 Er at 2.95–3.50 Å
C ×2 at 0.0000 0.0000 0.0000; neighbours 6 Er at 2.43 Å
Volume 187.2 Å³ per formula unit, formation energy -642 kJ/mol

---

# Relaxed crystal structure (±1.2 kcal/mol per atom)

Er3SnC
Space group Cm (No. 8), 10 atoms in the conventional cell
Cell: a = 8.105 Å, b = 8.344 Å, c = 5.818 Å, β = 93.73 °
Er ×4; neighbours 1 C at 2.18 Å, 2 Sn at 3.00–3.09 Å, 6 Er at 3.40–4.12 Å
Er ×2; neighbours 1 C at 2.18 Å, 2 Sn at 3.00–3.09 Å, 6 Er at 3.40–4.10 Å
Sn ×2; neighbours 6 Er at 3.00–3.09 Å
C ×2; neighbours 3 Er at 2.18 Å
Volume 196.3 Å³ per formula unit, formation energy 48 kcal/mol